# Crystal structure (computed, ±0.07 eV/atom)

### Ac2CdGa
Space group Fm-3m (No. 225), 16 atoms in the conventional cell
Cell: a = 7.908 Å
Ac ×8 at 0.2500 0.2500 0.7500; neighbours 4 Ga at 3.42 Å, 4 Cd at 3.42 Å, 6 Ac at 3.95 Å
Cd ×4 at 0.5000 0.0000 0.0000; neighbours 8 Ac at 3.42 Å
Ga ×4 at 0.5000 0.5000 0.0000; neighbours 8 Ac at 3.42 Å
Volume 123.6 Å³ per formula unit, formation energy -0.388 eV/atom